## Crystal structures of Gd3SbO7 (calculated, ±7 kJ/mol)

A) Pnma, 146.5 Å³ per formula unit, energy above the lowest 12.6 kJ/mol; a = 7.490 Å, b = 10.609 Å, c = 7.374 Å
   Gd: 7 to 8 O at 2.23–2.75 Å
   Sb: 6 O at 1.96 Å
   O: 0 to 2 Sb at 1.96 Å, 2 to 4 Gd at 2.23–2.75 Å
B) Cmcm, 148.4 Å³ per formula unit, energy above the lowest 0.0 kJ/mol; a = 7.456 Å, b = 10.582 Å, c = 7.524 Å
   Gd: 7 to 8 O at 2.23–2.64 Å
   Sb: 6 O at 1.96–2.00 Å
   O: 0 to 2 Sb at 1.96–2.00 Å, 2 to 4 Gd at 2.23–2.64 Å
C) P-1, 148.7 Å³ per formula unit, energy above the lowest 9.2 kJ/mol; a = 6.425 Å, b = 6.464 Å, c = 7.559 Å, α = 73.1 °, β = 89.9 °, γ = 82.0 °
   Gd: 7 to 8 O at 2.21–2.89 Å
   Sb: 6 O at 1.95–2.02 Å
   O: 0 to 2 Sb at 1.95–2.02 Å, 2 to 4 Gd at 2.21–2.89 Å


## Crystal structures of Ba2GdSbO6 (±7 meV/atom)

A) P1, 193.6 Å³ per formula unit, relative energy 286 meV/atom; a = 5.871 Å, b = 5.891 Å, c = 7.026 Å, α = 67.5 °, β = 71.3 °, γ = 61.0 °
   Ba: 7 to 8 O at 2.49–3.36 Å
   Gd: 6 O at 2.12–2.57 Å
   Sb: 5 O at 1.90–2.00 Å
   O: 0 to 1 Sb at 1.90–2.00 Å, 1 Gd at 2.12–2.57 Å, 1 to 3 Ba at 2.49–3.36 Å

B) Fm-3m, 150.6 Å³ per formula unit, relative energy 0 meV/atom; a = 8.445 Å
   Ba: 12 O at 2.99 Å
   Gd: 6 O at 2.24 Å
   Sb: 6 O at 1.98 Å
   O: 1 Sb at 1.98 Å, 1 Gd at 2.24 Å, 4 Ba at 2.99 Å


## Crystal structures of Ba2MgGdSbO6 (±1.7 kcal/mol)

A) Cm, 213.0 Å³ per formula unit, relative energy 0.0 kcal/mol
   Ba: 6 O at 2.61–3.33 Å
   Gd: 6 O at 2.21–2.54 Å
   Mg: 4 O at 1.90–2.12 Å
   Sb: 3 O at 1.94–1.96 Å
   O: 0 to 1 Mg at 1.90–2.12 Å, 1 Gd at 2.21–2.54 Å, 2 Ba at 2.61–3.33 Å, 0 to 1 Sb at 1.94–1.96 Å
B) P1, 201.2 Å³ per formula unit, relative energy 21.5 kcal/mol
   Ba: 6 O at 2.49–3.64 Å
   Gd: 6 O at 2.21–2.53 Å
   Mg: 4 O at 1.96–2.04 Å
   Sb: 3 O at 1.94–2.05 Å
   O: 0 to 1 Sb at 1.94–2.05 Å, 1 Gd at 2.21–2.53 Å, 2 Ba at 2.49–3.64 Å, 0 to 1 Mg at 1.96–2.04 Å


## E2GdSbO6 in Fm-3m (No. 225): E = Ca, Sr and Ba (±0.03 eV/atom)

compound   a (Å)  volume per formula unit (Å³)  E–O distance (Å)  formation energy (eV/atom)
Ca2GdSbO6  8.267  141.2                         2.93              -2.777
Sr2GdSbO6  8.332  144.6                         2.95              -2.935
Ba2GdSbO6  8.445  150.6                         2.99              -3.014


## Gd selenides (±3 kJ/mol per atom of the compound)

- GdSe: Se per Gd 1.00, formation energy per Gd -397 kJ/mol, formation energy per Se -397 kJ/mol
- Gd3Se4: Se per Gd 1.33, formation energy per Gd -481 kJ/mol, formation energy per Se -361 kJ/mol
- Gd2Se3: Se per Gd 1.50, formation energy per Gd -522 kJ/mol, formation energy per Se -348 kJ/mol
- GdSe2: Se per Gd 2.00, formation energy per Gd -530 kJ/mol, formation energy per Se -265 kJ/mol

3 GdSe + Se → Gd3Se4: -253 ± 30 kJ/mol, or -253 per Se
2 Gd3Se4 + Se -> 3 Gd2Se3: -245 ± 60 kJ/mol, or -245 per Se


## Reactions of solids, 0 K

2 Gd2Se3 + 3 HfBr4 -> 4 GdBr3 + 3 HfSe2   -362 ± 70 kJ/mol
3 AgF + LuN -> Ag3N + LuF3   -366 ± 30 kJ/mol
3 CdF2 + La2Te3 -> 3 CdTe + 2 LaF3   -758 ± 40 kJ/mol
3 MgF2 + 2 GaCl3 -> 3 MgCl2 + 2 GaF3   225 ± 12 kJ/mol


## Mixtures of solids and their lowest-energy products at 0 K

Gd2Se3 + Sm2Se3: no products of lower energy found
2 YbCl3 + Cr -> CrCl2 + 2 YbCl2   -20 ± 4 kcal/mol


## Reactions of solids, 0 K

Gd2Se3 + Lu2S3 ⟶ Gd2S3 + Lu2Se3
Formation energies (kJ/mol): Gd2Se3 -1044; Lu2S3 -1128; Gd2S3 -1155; Lu2Se3 -1023.
ΔE = 1×(-1155) + 1×(-1023) − 1×(-1044) − 1×(-1128) = -6 ± 30 kJ/mol

3 Cs2O + Sc2Te3 ⟶ 3 Cs2Te + Sc2O3
Formation energies (kJ/mol): Cs2O -339.2; Sc2Te3 -690.5; Cs2Te -354.6; Sc2O3 -1922.5.
ΔE = 3×(-354.6) + 1×(-1922.5) − 3×(-339.2) − 1×(-690.5) ≈ -1278 ± 40 kJ/mol

2 KI + CdBr2 ⟶ 2 KBr + CdI2
Formation energies (kJ/mol): KI -329; CdBr2 -305; KBr -387; CdI2 -206.
ΔE = 2×(-387) + 1×(-206) − 2×(-329) − 1×(-305) = -17 ± 5 kJ/mol